# Lowest-energy products of mixtures of solids, 0 K (computed)

SmF3 + MnF4: no products of lower energy found
H2Se + ThSe2 ⟶ H2 + ThSe3   -5 ± 7 kcal/mol
5 OsSe2 + 6 Np ⟶ 5 Os + 2 Np3Se5   -541 ± 19 kcal/mol
K2O + Au: no products of lower energy found

SmF3 + PdF4: no products of lower energy found

Gd2O3 + 2 Er -> 2 Gd + Er2O3
Formation energies (eV): Gd2O3 −19.06105; Er 0.00000; Gd 0.00000; Er2O3 −19.68590.
ΔE = 2×(0.00000) + 1×(−19.68590) − 1×(−19.06105) − 2×(0.00000) ≈ −0.62 ± 0.14 eV

CoF2 + 2 Li -> Co + 2 LiF
Formation energies (eV): CoF2 −6.976; Li 0.000; Co 0.000; LiF −6.424.
ΔE = 1×(0.000) + 2×(−6.424) − 1×(−6.976) − 2×(0.000) ≈ −5.87 ± 0.1 eV

CaTe + Li2Te: no products of lower energy found

15 In2Te3 + 5 SiTe2 -> 2 In2Te5 + 3 In7Te10 + 5 InSiTe3
Formation energies (eV): In2Te3 −1.967; SiTe2 0.077; In2Te5 −2.003; In7Te10 −6.880; InSiTe3 −1.396.
ΔE = 2×(−2.003) + 3×(−6.880) + 5×(−1.396) − 15×(−1.967) − 5×(0.077) ≈ −2.51 ± 1.2 eV

10 GeS + 5 Ru -> 2 Ru2Ge3 + 4 GeS2 + RuS2
Formation energies (eV): GeS −0.611; Ru 0.000; Ru2Ge3 −1.875; GeS2 −1.322; RuS2 −2.100.
ΔE = 2×(−1.875) + 4×(−1.322) + 1×(−2.100) − 10×(−0.611) − 5×(0.000) ≈ −5.03 ± 0.9 eV

4 TlBr3 + 6 Hg -> 2 Hg2Br2 + HgBr2 + Tl4HgBr6
Formation energies (eV): TlBr3 −2.094; Hg 0.000; Hg2Br2 −1.975; HgBr2 −1.686; Tl4HgBr6 −8.762.
ΔE = 2×(−1.975) + 1×(−1.686) + 1×(−8.762) − 4×(−2.094) − 6×(0.000) ≈ −6.02 ± 0.4 eV

WO2 + U -> W + UO2
Formation energies (eV): WO2 −6.15; U 0.00; W 0.00; UO2 −11.30.
ΔE = 1×(0.00) + 1×(−11.30) − 1×(−6.15) − 1×(0.00) = −5.15 ± 0.08 eV